Crystal structures (computed, from a machine-learned potential, ±3 kJ/mol per atom)

### Hg3AsSe4Br
Space group P6_3mc (No. 186), 18 atoms in the conventional cell
Cell: a = 7.708 Å, c = 9.319 Å
Hg ×6; neighbours 3 Se at 2.56–2.62 Å, 2 Br at 3.03–3.43 Å
As ×2; neighbours 3 Se at 2.41 Å
Se ×6; neighbours 1 As at 2.41 Å, 2 Hg at 2.62 Å
Se ×2; neighbours 3 Hg at 2.56 Å
Br ×2; neighbours 6 Hg at 3.03–3.43 Å
Volume 239.7 Å³ per formula unit, formation energy -281 kJ/mol

### Hg6SnAs4Br6
Space group P2_13 (No. 198), 68 atoms in the conventional cell
Cell: a = 12.353 Å
Sn ×4; neighbours 6 Br at 2.75–3.32 Å
Hg ×12; neighbours 2 As at 2.52 Å, 4 Br at 3.03–3.40 Å
Hg ×12; neighbours 2 As at 2.52 Å, 4 Br at 2.89–3.42 Å
As ×4; neighbours 1 As at 2.40 Å, 3 Hg at 2.52 Å
As ×4; neighbours 1 As at 2.42 Å, 3 Hg at 2.52 Å
As ×4; neighbours 1 As at 2.42 Å, 3 Hg at 2.52 Å
As ×4; neighbours 1 As at 2.40 Å, 3 Hg at 2.52 Å
Br ×12; neighbours 1 Sn at 2.75 Å, 4 Hg at 3.04–3.42 Å
Br ×12; neighbours 4 Hg at 2.89–3.40 Å, 1 Sn at 3.32 Å
Volume 471.2 Å³ per formula unit, formation energy -691 kJ/mol

### K2InAsBr6
Space group Fm-3m (No. 225), 40 atoms in the conventional cell
Cell: a = 11.085 Å
K ×8; neighbours 12 Br at 3.92 Å
In ×4; neighbours 6 Br at 2.90 Å
As ×4; neighbours 6 Br at 2.64 Å
Br ×24; neighbours 1 As at 2.64 Å, 1 In at 2.90 Å, 4 K at 3.92 Å
Volume 340.5 Å³ per formula unit, formation energy -1022 kJ/mol

### In4As5Br3O12
Space group P-1 (No. 2), 48 atoms in the conventional cell
Cell: a = 7.985 Å, b = 10.479 Å, c = 11.812 Å, α = 71.05 °, β = 79.90 °, γ = 80.28 °
In ×1; neighbours 6 O at 2.11–2.19 Å
In ×1; neighbours 6 O at 2.13–2.18 Å
In ×2; neighbours 6 O at 2.10–2.20 Å
In ×2; neighbours 7 O at 2.12–2.42 Å
In ×2; neighbours 1 O at 2.04 Å, 3 Br at 2.49–2.52 Å
As ×2; neighbours 3 O at 1.77–1.82 Å
As ×2; neighbours 3 O at 1.74–1.82 Å
As ×2; neighbours 3 O at 1.77–1.85 Å
As ×2; neighbours 3 O at 1.73–1.87 Å
As ×2; neighbours 3 O at 1.78–1.82 Å
Br ×2; neighbours 1 In at 2.50 Å
Br ×2; neighbours 1 In at 2.52 Å
Br ×2; neighbours 1 In at 2.49 Å
O ×2; neighbours 1 As at 1.74 Å, 2 In at 2.17–2.19 Å
O ×2; neighbours 1 As at 1.78 Å, 2 In at 2.13–2.18 Å
O ×2; neighbours 1 As at 1.78 Å, 2 In at 2.11–2.14 Å
O ×2; neighbours 1 As at 1.77 Å, 2 In at 2.14–2.16 Å
O ×2; neighbours 2 As at 1.82–1.85 Å, 1 In at 2.34 Å
O ×2; neighbours 1 As at 1.77 Å, 2 In at 2.12–2.20 Å
O ×2; neighbours 2 As at 1.81–1.82 Å, 1 In at 2.42 Å
O ×2; neighbours 1 As at 1.78 Å, 2 In at 2.14–2.19 Å
O ×2; neighbours 1 As at 1.78 Å, 2 In at 2.10–2.19 Å
O ×2; neighbours 1 As at 1.78 Å, 2 In at 2.13 Å
O ×2; neighbours 1 As at 1.73 Å, 1 In at 2.04 Å
O ×2; neighbours 2 As at 1.82–1.87 Å, 1 In at 2.27 Å
Volume 456.9 Å³ per formula unit, formation energy -3504 kJ/mol

### K2NaAsBr6
Space group Fm-3m (No. 225), 40 atoms in the conventional cell
Cell: a = 10.800 Å
K ×8; neighbours 12 Br at 3.82 Å
Na ×4; neighbours 6 Br at 2.80 Å
As ×4; neighbours 6 Br at 2.60 Å
Br ×24; neighbours 1 As at 2.60 Å, 1 Na at 2.80 Å, 4 K at 3.82 Å
Volume 315.0 Å³ per formula unit, formation energy -1232 kJ/mol

### Rb2KAsBr6
Space group Fm-3m (No. 225), 40 atoms in the conventional cell
Cell: a = 11.257 Å
K ×4; neighbours 6 Br at 3.02 Å
Rb ×8; neighbours 12 Br at 3.99 Å
As ×4; neighbours 6 Br at 2.61 Å
Br ×24; neighbours 1 As at 2.61 Å, 1 K at 3.02 Å, 4 Rb at 3.99 Å
Volume 356.6 Å³ per formula unit, formation energy -1284 kJ/mol

### RbK2AsBr6
Space group Fm-3m (No. 225), 40 atoms in the conventional cell
Cell: a = 11.454 Å
K ×8; neighbours 12 Br at 4.06 Å
Rb ×4; neighbours 6 Br at 3.12 Å
As ×4; neighbours 6 Br at 2.61 Å
Br ×24; neighbours 1 As at 2.61 Å, 1 Rb at 3.12 Å, 4 K at 4.06 Å
Volume 375.7 Å³ per formula unit, formation energy -1208 kJ/mol

### K2TlAsBr6
Space group Fm-3m (No. 225), 40 atoms in the conventional cell
Cell: a = 11.245 Å
K ×8; neighbours 12 Br at 3.98 Å
Tl ×4; neighbours 6 Br at 3.01 Å
As ×4; neighbours 6 Br at 2.61 Å
Br ×24; neighbours 1 As at 2.61 Å, 1 Tl at 3.01 Å, 4 K at 3.98 Å
Volume 355.5 Å³ per formula unit, formation energy -1022 kJ/mol